Relaxed crystal structures (calculated, from a machine-learned potential, ±1.2 kcal/mol per atom)

KLaAu2
Space group Fm-3m (No. 225), 16 atoms in the conventional cell
Cell: a = 7.450 Å
K ×4 at 0.5000 0.5000 0.0000; neighbours 8 Au at 3.23 Å, 6 La at 3.72 Å
La ×4 at 0.0000 0.5000 0.0000; neighbours 8 Au at 3.23 Å, 6 K at 3.72 Å
Au ×8 at 0.2500 0.2500 0.7500; neighbours 4 La at 3.23 Å, 4 K at 3.23 Å
Volume 103.4 Å³ per formula unit, formation energy -29 kcal/mol
Same arrangement of atoms: NaLi2Bi, CePrHg2, AcAgTe2, EuCdTl2

KAuN4O12
Space group P2_1/c (No. 14), 36 atoms in the conventional cell
Cell: a = 8.352 Å, b = 6.931 Å, c = 9.869 Å, β = 120.66 °
K ×2 at 0.0000 0.5000 0.0000; neighbours 12 O at 2.71–3.51 Å
Au ×2 at 0.5000 0.0000 0.0000; neighbours 4 O at 1.99 Å
N ×4 at 0.8011 0.2516 0.1635; neighbours 3 O at 1.21–1.34 Å
N ×4 at 0.3344 0.3929 0.6765; neighbours 3 O at 1.21–1.35 Å
O ×4 at 0.4354 0.9773 0.2572; neighbours 1 N at 1.21 Å
O ×4 at 0.0641 0.8190 0.2213; neighbours 1 N at 1.21 Å, 2 K at 2.96–3.31 Å
O ×4 at 0.7389 0.3003 0.0270; neighbours 1 N at 1.22 Å, 1 K at 2.71 Å
O ×4 at 0.3251 0.3499 0.5396; neighbours 1 N at 1.35 Å, 1 Au at 1.99 Å, 1 K at 3.51 Å
O ×4 at 0.2350 0.2935 0.7051; neighbours 1 N at 1.22 Å, 1 K at 2.83 Å
O ×4 at 0.2839 0.6084 0.3064; neighbours 1 N at 1.34 Å, 1 Au at 1.99 Å, 1 K at 2.83 Å
Volume 245.7 Å³ per formula unit, formation energy -172 kcal/mol

* * *

### KNa2AuO2
Space group Pnnm (No. 58), 12 atoms in the conventional cell
Cell: a = 5.440 Å, b = 10.022 Å, c = 3.900 Å
K ×2 at 0.5000 0.5000 0.5000; neighbours 4 O at 2.80 Å
Na ×4 at 0.4079 0.2319 0.0000; neighbours 3 O at 2.23–2.29 Å
Au ×2 at 0.5000 0.0000 0.5000; neighbours 2 O at 2.00 Å
O ×4 at 0.2487 0.6474 0.0000; neighbours 1 Au at 2.00 Å, 3 Na at 2.23–2.29 Å, 2 K at 2.80 Å
Volume 106.3 Å³ per formula unit, formation energy -167 kcal/mol

---

### K19Na6AuTl24
Space group P-62m (No. 189), 100 atoms in the conventional cell
Cell: a = 18.844 Å, c = 11.309 Å
K ×6 at 0.5318 0.6501 0.0000; neighbours 8 Tl at 3.64–4.15 Å, 5 K at 3.82–3.93 Å, 2 Na at 4.17 Å
K ×3 at 0.7724 0.7724 0.0000; neighbours 6 Tl at 3.55–4.18 Å, 4 Na at 3.91 Å, 6 K at 3.93–4.22 Å
K ×3 at 0.1758 0.1758 0.5000; neighbours 8 Tl at 3.70–4.22 Å, 4 K at 3.77–4.33 Å, 4 Na at 4.18 Å
K ×6 at 0.1274 0.1274 0.1762; neighbours 5 Tl at 3.64–3.81 Å, 2 Na at 3.69 Å, 6 K at 3.77–4.22 Å
K ×12 at 0.1865 0.5393 0.3171; neighbours 1 Au at 3.32 Å, 5 Tl at 3.51–3.75 Å, 1 Na at 3.75 Å, 7 K at 3.82–4.51 Å
K ×2 at 0.6667 0.3333 0.0000; neighbours 6 Tl at 3.63 Å, 9 K at 3.91–4.43 Å
K ×6 at 0.3233 0.4404 0.5000; neighbours 6 Tl at 3.69–4.20 Å, 6 K at 3.82–4.38 Å, 2 Na at 3.88 Å, 1 Au at 4.17 Å
Na ×12 at 0.1621 0.3330 0.2517; neighbours 6 Tl at 3.10–3.22 Å, 6 K at 3.69–4.18 Å
Tl ×6 at 0.2160 0.3140 0.0000; neighbours 2 Na at 3.10 Å, 6 Tl at 3.20–3.45 Å, 4 K at 3.55–4.15 Å
Tl ×3 at 0.4271 0.4271 0.0000; neighbours 8 Tl at 3.15–3.45 Å, 2 K at 3.64 Å
Tl ×6 at 0.3264 0.3264 0.2339; neighbours 2 Na at 3.17 Å, 5 Tl at 3.26–3.30 Å, 4 K at 3.71–4.14 Å
Tl ×12 at 0.3206 0.4863 0.1369; neighbours 4 Tl at 3.10–3.26 Å, 1 Na at 3.21 Å, 6 K at 3.51–4.20 Å
Tl ×6 at 0.8200 0.8200 0.3611; neighbours 4 Tl at 3.14–3.33 Å, 2 Na at 3.22 Å, 5 K at 3.67–4.18 Å
Tl ×6 at 0.6519 0.6519 0.2699; neighbours 4 Tl at 3.19–3.33 Å, 2 Na at 3.21 Å, 5 K at 3.60–3.80 Å
Tl ×6 at 0.0990 0.3512 0.5000; neighbours 2 Na at 3.13 Å, 6 Tl at 3.19–3.23 Å, 4 K at 3.69–4.22 Å
Tl ×3 at 0.5518 0.5518 0.5000; neighbours 4 Tl at 3.20 Å, 6 K at 3.68–3.73 Å
Au ×2 at 0.6667 0.3333 0.5000; neighbours 9 K at 3.32–4.17 Å
Volume 1738.8 Å³ per formula unit, formation energy -161 kcal/mol

---

### KAuO3
Space group Pm (No. 6), 5 atoms in the conventional cell
Cell: a = 4.022 Å, b = 4.012 Å, c = 4.029 Å, β = 90.61 °
K ×1 at 0.9972 0.5000 0.0041; neighbours 12 O at 2.67–3.02 Å
Au ×1 at 0.4642 0.0000 0.5467; neighbours 6 O at 1.97–2.13 Å
O ×1 at 0.9781 0.0000 0.4524; neighbours 2 Au at 1.99–2.11 Å, 4 K at 2.70–2.99 Å
O ×1 at 0.5015 0.5000 0.4682; neighbours 2 Au at 2.04 Å, 4 K at 2.74–2.98 Å
O ×1 at 0.5591 0.0000 0.0286; neighbours 2 Au at 1.97–2.13 Å, 4 K at 2.67–3.02 Å
Volume 65.0 Å³ per formula unit, formation energy -20 kcal/mol